Crystal structure (calculated, machine-learned potential, ±1.2 kcal/mol per atom)

### Tm3Co2In4
Space group P-6 (No. 174), 9 atoms in the conventional cell
Cell: a = 7.781 Å, c = 3.513 Å
Tm ×3 at 0.6271 0.9180 0.0000; neighbours 3 Co at 2.77–3.09 Å, 8 In at 3.11–3.36 Å, 6 Tm at 3.51–4.57 Å
In ×3 at 0.4060 0.0761 0.5000; neighbours 3 Co at 2.67–2.94 Å, 5 In at 2.91–3.51 Å, 6 Tm at 3.11–3.36 Å
In ×1 at 0.0000 0.0000 0.5000; neighbours 5 In at 2.91–3.51 Å, 6 Tm at 3.17 Å
Co ×1 at 0.6667 0.3333 0.0000; neighbours 6 In at 2.67 Å, 3 Tm at 3.09 Å
Co ×1 at 0.3333 0.6667 0.5000; neighbours 6 Tm at 2.77 Å, 3 In at 2.94 Å
Volume 184.2 Å³ per formula unit, formation energy −102 kcal/mol


Crystal structures

Ho2MnRuO7
Space group Imma (No. 74), 44 atoms in the conventional cell
Cell: a = 7.045 Å, b = 7.069 Å, c = 9.992 Å
Ho ×4 at 0.0000 0.5000 0.5000; neighbours 8 O at 2.17–2.44 Å
Ho ×4 at 0.2500 0.7500 0.2500; neighbours 8 O at 2.16–2.47 Å
Mn ×4 at 0.5000 0.0000 0.5000; neighbours 6 O at 1.92 Å
Ru ×4 at 0.7500 0.2500 0.2500; neighbours 6 O at 1.98 Å
O ×4 at 0.0000 0.7500 0.6594; neighbours 2 Ru at 1.98 Å, 2 Ho at 2.38 Å
O ×4 at 0.0000 0.7500 0.0761; neighbours 2 Mn at 1.92 Å, 2 Ho at 2.47 Å
O ×16 at 0.2954 0.4620 0.3757; neighbours 1 Mn at 1.92 Å, 1 Ru at 1.98 Å, 2 Ho at 2.41–2.44 Å
O ×4 at 0.5000 0.7500 0.1257; neighbours 4 Ho at 2.16 Å
Volume 124.4 Å³ per formula unit, formation energy -671 kcal/mol

---

RuB2
Space group Pmmn (No. 59), 6 atoms in the conventional cell, origin choice 2
Cell: a = 2.852 Å, b = 4.630 Å, c = 4.037 Å
B ×4 at 0.7500 0.0547 0.8621; neighbours 3 B at 1.81–1.88 Å, 4 Ru at 2.16–2.26 Å
Ru ×2 at 0.7500 0.2500 0.3484; neighbours 8 B at 2.16–2.26 Å, 6 Ru at 2.85–2.98 Å
Volume 26.7 Å³ per formula unit, formation energy -17 kcal/mol

---

YbCu5
Space group P6/mmm (No. 191), 6 atoms in the conventional cell
Cell: a = 5.039 Å, c = 4.053 Å
Yb ×1 at 0.0000 0.0000 0.0000; neighbours 18 Cu at 2.91–3.23 Å, 2 Yb at 4.05 Å
Cu ×2 at 0.6667 0.3333 0.0000; neighbours 9 Cu at 2.49–2.91 Å, 3 Yb at 2.91 Å
Cu ×3 at 0.0000 0.5000 0.5000; neighbours 8 Cu at 2.49–2.52 Å, 4 Yb at 3.23 Å
Volume 89.1 Å³ per formula unit, formation energy -16 kcal/mol

---

Nd3I
Space group I4/mmm (No. 139), 8 atoms in the conventional cell
Cell: a = 4.632 Å, c = 11.007 Å
Nd ×4 at 0.5000 0.0000 0.7500; neighbours 4 I at 3.60 Å
Nd ×2 at 0.0000 0.0000 0.5000; neighbours 4 I at 3.28 Å
I ×2 at 0.0000 0.0000 0.0000; neighbours 12 Nd at 3.28–3.60 Å
Volume 118.1 Å³ per formula unit, formation energy -19 kcal/mol

---

ZnCu2O4
Space group P3m1 (No. 156), 42 atoms in the conventional cell
Cell: a = 5.844 Å, c = 14.343 Å
Zn ×1 at 0.6667 0.3333 0.9539; neighbours 4 O at 1.94–2.00 Å
Zn ×1 at 0.0000 0.0000 0.6196; neighbours 4 O at 1.93–1.99 Å
Zn ×1 at 0.3333 0.6667 0.6649; neighbours 6 O at 2.04–2.08 Å
Zn ×1 at 0.3333 0.6667 0.2893; neighbours 4 O at 1.95 Å
Zn ×1 at 0.0000 0.0000 0.0011; neighbours 6 O at 2.05–2.07 Å
Zn ×1 at 0.0000 0.0000 0.3766; neighbours 4 O at 1.96–1.98 Å
Cu ×3 at 0.1663 0.8337 0.8334; neighbours 6 O at 1.94–2.02 Å
Cu ×3 at 0.4998 0.5002 0.4992; neighbours 6 O at 1.94–2.02 Å
Cu ×1 at 0.6667 0.3333 0.3338; neighbours 6 O at 1.96 Å
Cu ×1 at 0.6667 0.3333 0.7114; neighbours 4 O at 1.92–1.95 Å
Cu ×3 at 0.8327 0.1673 0.1675; neighbours 6 O at 1.97–1.99 Å
Cu ×1 at 0.3333 0.6667 0.0448; neighbours 4 O at 1.91–1.93 Å
O ×3 at 0.8472 0.1528 0.9078; neighbours 2 Cu at 1.94 Å, 2 Zn at 1.94–2.05 Å
O ×1 at 0.0000 0.0000 0.7584; neighbours 1 Zn at 1.99 Å, 3 Cu at 2.00 Å
O ×3 at 0.1792 0.8208 0.5735; neighbours 2 Zn at 1.93–2.04 Å, 2 Cu at 1.94 Å
O ×3 at 0.0218 0.5109 0.7595; neighbours 3 Cu at 1.92–1.95 Å, 1 Zn at 2.08 Å
O ×1 at 0.3333 0.6667 0.4262; neighbours 1 Zn at 1.96 Å, 3 Cu at 1.98 Å
O ×1 at 0.3333 0.6667 0.9099; neighbours 4 Cu at 1.93–2.02 Å
O ×3 at 0.5166 0.4834 0.2469; neighbours 1 Zn at 1.95 Å, 3 Cu at 1.97 Å
O ×3 at 0.3666 0.1833 0.4203; neighbours 1 Zn at 1.96 Å, 3 Cu at 1.96 Å
O ×1 at 0.6667 0.3333 0.0935; neighbours 3 Cu at 1.99 Å, 1 Zn at 2.00 Å
O ×1 at 0.6667 0.3333 0.5758; neighbours 4 Cu at 1.95–2.02 Å
O ×3 at 0.6848 0.8424 0.0926; neighbours 3 Cu at 1.91–1.97 Å, 1 Zn at 2.07 Å
O ×1 at 0.0000 0.0000 0.2387; neighbours 3 Cu at 1.98 Å, 1 Zn at 1.98 Å
Volume 70.7 Å³ per formula unit, formation energy -132 kcal/mol

---

Mn2OsC6N6
Space group P-31m (No. 162), 15 atoms in the conventional cell
Cell: a = 6.076 Å, c = 6.722 Å
Mn ×2 at 0.3333 0.6667 0.5000; neighbours 6 N at 2.26 Å
Os ×1 at 0.0000 0.0000 0.0000; neighbours 6 C at 2.01 Å
C ×6 at 0.7413 0.7413 0.1862; neighbours 1 N at 1.18 Å, 1 Os at 2.01 Å
N ×6 at 0.6068 0.0000 0.6881; neighbours 1 C at 1.18 Å, 2 Mn at 2.26 Å
Volume 214.9 Å³ per formula unit, formation energy 1 kcal/mol